Relaxed crystal structures (computed, ±0.05 eV/atom)

TiNBr
Space group Pmmn (No. 59), 6 atoms in the conventional cell, origin choice 2
Cell: a = 3.340 Å, b = 3.922 Å, c = 8.233 Å
Ti ×2 at 0.2500 0.7500 0.9089; neighbours 4 N at 2.00 Å, 2 Br at 2.58 Å
Br ×2 at 0.7500 0.7500 0.6701; neighbours 2 Ti at 2.58 Å
N ×2 at 0.2500 0.2500 0.9568; neighbours 4 Ti at 2.00 Å
Volume 53.9 Å³ per formula unit, formation energy −1.443 eV/atom

Ca3Ta4O12F2
Space group R-3m (No. 166), 63 atoms in the conventional cell
Cell: a = 7.399 Å, c = 17.759 Å
Ca ×9 at 0.0000 0.5000 0.0000; neighbours 2 F at 2.20 Å, 6 O at 2.58–2.62 Å
Ta ×3 at 0.0000 0.0000 0.0000; neighbours 6 O at 1.97 Å
Ta ×9 at 0.3333 0.1667 0.1667; neighbours 6 O at 1.97 Å
O ×18 at 0.7525 0.8762 0.1913; neighbours 2 Ta at 1.97 Å, 1 Ca at 2.58 Å
O ×18 at 0.9274 0.4637 0.3917; neighbours 2 Ta at 1.97 Å, 2 Ca at 2.62 Å
F ×6 at 0.3333 0.6667 0.0286; neighbours 3 Ca at 2.20 Å
Volume 280.6 Å³ per formula unit, formation energy −3.405 eV/atom

Dy3Ni6Ga2
Space group Im-3m (No. 229), 44 atoms in the conventional cell
Cell: a = 8.833 Å
Dy ×12 at 0.5000 0.5000 0.2106; neighbours 8 Ni at 2.76–3.00 Å, 4 Ga at 3.14 Å, 5 Dy at 3.62–3.72 Å
Ga ×8 at 0.2500 0.2500 0.7500; neighbours 6 Ni at 2.46 Å, 6 Dy at 3.14 Å
Ni ×24 at 0.3369 0.3369 0.0000; neighbours 2 Ga at 2.46 Å, 6 Ni at 2.55–2.88 Å, 4 Dy at 2.76–3.00 Å
Volume 172.3 Å³ per formula unit, formation energy −0.578 eV/atom

Fe4O5F3
Space group Imm2 (No. 44), 24 atoms in the conventional cell
Cell: a = 5.891 Å, b = 6.284 Å, c = 6.848 Å
Fe ×2 at 0.5000 0.0000 0.2579; neighbours 4 O at 1.85 Å, 2 F at 2.13–2.17 Å
Fe ×2 at 0.5000 0.5000 0.7222; neighbours 5 O at 1.90–1.98 Å, 1 F at 2.22 Å
Fe ×4 at 0.7645 0.0000 0.7611; neighbours 3 O at 1.87–1.93 Å, 3 F at 1.98–2.04 Å
O ×2 at 0.0000 0.0000 0.9449; neighbours 3 Fe at 1.87–1.90 Å
O ×8 at 0.7641 0.6938 0.7488; neighbours 3 Fe at 1.85–1.98 Å
F ×2 at 0.0000 0.5000 0.4406; neighbours 3 Fe at 1.98–2.17 Å
F ×2 at 0.0000 0.0000 0.5466; neighbours 3 Fe at 2.02–2.22 Å
F ×2 at 0.5000 0.0000 0.5689; neighbours 3 Fe at 2.04–2.13 Å
Volume 126.7 Å³ per formula unit, formation energy −1.857 eV/atom

Na10Y2Nb6Si11SO48
Space group P1 (No. 1), 234 atoms in the conventional cell
Cell: a = 8.951 Å, b = 15.517 Å, c = 22.190 Å, α = 89.98 °, β = 89.77 °, γ = 89.86 °
Na: neighbours 5 to 8 O at 2.26–3.05 Å
Y: neighbours 6 O at 2.10–2.41 Å
Nb: neighbours 6 O at 1.84–2.31 Å
Si: neighbours 4 O at 1.57–1.70 Å
S: neighbours 4 O at 1.45–1.49 Å
O: neighbours 0 to 1 S at 1.45–1.49 Å, 0 to 1 Nb at 1.84–2.31 Å, 0 to 1 Si at 1.57–1.70 Å, 0 to 3 Na at 2.26–3.05 Å, 0 to 1 Y at 2.10–2.41 Å
Volume 1027.4 Å³ per formula unit, formation energy −2.868 eV/atom

MgAlCrO4
Space group Amm2 (No. 38), 14 atoms in the conventional cell
Cell: a = 2.841 Å, b = 6.231 Å, c = 8.078 Å
Mg ×2 at 0.5000 0.0000 0.7036; neighbours 4 O at 1.88–2.00 Å
Al ×2 at 0.0000 0.0000 0.4158; neighbours 5 O at 1.75–1.94 Å
Cr ×2 at 0.5000 0.0000 0.0312; neighbours 6 O at 1.97–2.00 Å
O ×2 at 0.0000 0.0000 0.1993; neighbours 1 Al at 1.75 Å, 2 Cr at 1.97 Å
O ×4 at 0.5000 0.8177 0.5003; neighbours 2 Al at 1.94 Å, 1 Cr at 2.00 Å, 1 Mg at 2.00 Å
O ×2 at 0.0000 0.0000 0.8569; neighbours 2 Mg at 1.88 Å, 2 Cr at 2.00 Å
Volume 71.5 Å³ per formula unit, formation energy −2.685 eV/atom

Li4Ni3P4O15
Space group Pna2_1 (No. 33), 104 atoms in the conventional cell
Cell: a = 17.082 Å, b = 10.201 Å, c = 6.350 Å
Li ×4 at 0.9987 0.0281 0.2317; neighbours 6 O at 2.07–2.45 Å
Li ×4 at 0.9689 0.4546 0.1190; neighbours 4 O at 2.08–2.25 Å
Li ×4 at 0.9046 0.6791 0.8460; neighbours 4 O at 1.90–2.29 Å
Li ×4 at 0.7879 0.2800 0.2949; neighbours 4 O at 2.09–2.20 Å
Ni ×4 at 0.8687 0.0216 0.4838; neighbours 6 O at 1.98–2.16 Å
Ni ×4 at 0.8286 0.5095 0.5053; neighbours 6 O at 1.99–2.13 Å
Ni ×4 at 0.7629 0.7669 0.2285; neighbours 5 O at 1.98–2.05 Å
P ×4 at 0.9503 0.2876 0.5443; neighbours 4 O at 1.51–1.62 Å
P ×4 at 0.9378 0.7471 0.3691; neighbours 4 O at 1.51–1.61 Å
P ×4 at 0.8298 0.0274 0.9809; neighbours 4 O at 1.51–1.57 Å
P ×4 at 0.7906 0.5024 0.9994; neighbours 4 O at 1.51–1.55 Å
O ×4 at 0.9959 0.3898 0.4202; neighbours 1 P at 1.52 Å, 3 Li at 1.90–2.12 Å
O ×4 at 0.9791 0.3069 0.7847; neighbours 2 P at 1.61 Å
O ×4 at 0.9682 0.1475 0.4829; neighbours 1 P at 1.51 Å, 2 Li at 2.07–2.45 Å, 1 Ni at 2.13 Å
O ×4 at 0.9540 0.8825 0.4569; neighbours 1 P at 1.51 Å, 1 Ni at 2.04 Å, 2 Li at 2.13–2.20 Å
O ×4 at 0.9181 0.6483 0.5401; neighbours 1 P at 1.52 Å, 2 Li at 1.98–2.25 Å, 1 Ni at 2.10 Å
O ×4 at 0.8833 0.0140 0.7921; neighbours 1 P at 1.51 Å, 1 Ni at 1.98 Å, 1 Li at 2.10 Å
O ×4 at 0.8811 0.7420 0.1868; neighbours 1 P at 1.51 Å, 1 Ni at 2.05 Å, 1 Li at 2.29 Å
O ×4 at 0.8785 0.0509 0.1764; neighbours 1 P at 1.51 Å, 1 Ni at 1.98 Å, 1 Li at 2.10 Å
O ×4 at 0.8639 0.3179 0.5460; neighbours 1 P at 1.51 Å, 1 Ni at 2.06 Å, 1 Li at 2.09 Å
O ×4 at 0.8452 0.5210 0.8153; neighbours 1 P at 1.51 Å, 1 Li at 1.92 Å, 1 Ni at 1.99 Å
O ×4 at 0.8402 0.4663 0.1918; neighbours 1 P at 1.53 Å, 1 Ni at 2.05 Å, 2 Li at 2.20–2.25 Å
O ×4 at 0.7755 0.9041 0.9981; neighbours 1 P at 1.57 Å, 2 Ni at 2.04–2.08 Å, 1 Li at 2.11 Å
O ×4 at 0.7675 0.1398 0.9631; neighbours 1 P at 1.57 Å, 2 Ni at 2.04–2.13 Å
O ×4 at 0.7724 0.8956 0.4634; neighbours 1 P at 1.55 Å, 2 Ni at 1.99–2.09 Å
O ×4 at 0.7603 0.1282 0.5194; neighbours 1 P at 1.55 Å, 2 Ni at 1.98–2.16 Å, 1 Li at 2.16 Å
Volume 276.6 Å³ per formula unit, formation energy −2.318 eV/atom

Pu2SiO10
Space group I4_1/amd (No. 141), 52 atoms in the conventional cell, origin choice 2
Cell: a = 6.954 Å, c = 17.961 Å
Pu ×8 at 0.0000 0.2500 0.2003; neighbours 7 O at 1.76–2.39 Å
Si ×4 at 0.5000 0.7500 0.8750; neighbours 4 O at 1.62 Å
O ×16 at 0.0000 0.5018 0.2070; neighbours 1 Pu at 1.76 Å
O ×16 at 0.1734 0.2500 0.3150; neighbours 1 Si at 1.62 Å, 2 Pu at 2.29–2.39 Å
O ×8 at 0.0000 0.2500 0.0971; neighbours 1 Pu at 1.85 Å
Volume 217.1 Å³ per formula unit, formation energy −2.068 eV/atom

* * *

Median bond lengths in relaxed crystals

bond,neighbours,"average length, median (Å)","average length, middle 80% (Å)",crystals,example
Ti(II)–Br,6,2.68,2.67–2.71,6,Al2TiBr8

* * *

bond,neighbours,"average length, median (Å)","average length, middle 80% (Å)",crystals,example
Ti(II)–Br,6,2.68,2.67–2.71,6,KTiBr3
V(II)–Br,6,2.62,2.62–2.63,5,RbVBr3
Mn(II)–Br,6,2.68,2.66–2.69,14,RbMnBr3
Fe(II)–Br,6,2.62,2.61–2.63,5,CsFeBr3
Co(II)–Br,6,2.58,2.58–2.58,5,RbCoBr3
Ni(II)–Br,6,2.54,2.54–2.55,4,NiBr2

* * *

Relaxed crystal structures (±0.03 eV/atom)

VN3S2Br2
Space group P-1 (No. 2), 16 atoms in the conventional cell
Cell: a = 5.928 Å, b = 7.365 Å, c = 7.887 Å, α = 88.63 °, β = 79.44 °, γ = 71.14 °
V ×2 at 0.2475 0.9869 0.8654; neighbours 3 N at 1.73–2.25 Å, 3 Br at 2.43–2.63 Å
S ×2 at 0.7783 0.2986 0.7918; neighbours 2 N at 1.57 Å
S ×2 at 0.7723 0.7319 0.4364; neighbours 2 N at 1.58–1.60 Å
Br ×2 at 0.2722 0.6934 0.7179; neighbours 1 V at 2.43 Å
Br ×2 at 0.6727 0.7819 0.9329; neighbours 2 V at 2.57–2.63 Å
N ×2 at 0.3379 0.1005 0.6840; neighbours 1 S at 1.58 Å, 1 V at 1.73 Å
N ×2 at 0.0780 0.8745 0.1059; neighbours 1 S at 1.58 Å, 2 V at 1.84–2.25 Å
N ×2 at 0.9420 0.3570 0.6343; neighbours 2 S at 1.57–1.60 Å
Volume 160.1 Å³ per formula unit, formation energy -0.066 eV/atom

---

NS
Space group P2_1 (No. 4), 36 atoms in the conventional cell
Cell: a = 3.908 Å, b = 6.696 Å, c = 26.133 Å, β = 93.01 °
S ×2 at 0.0411 0.3681 0.9306; neighbours 1 N at 1.65 Å, 1 S at 2.27 Å
S ×2 at 0.4368 0.0064 0.7101; neighbours 1 N at 1.59 Å, 1 S at 2.11 Å
S ×2 at 0.0528 0.3791 0.7272; neighbours 2 N at 1.47–1.73 Å
S ×2 at 0.1399 0.8353 0.9886; neighbours 1 N at 1.46 Å, 1 S at 2.27 Å
S ×2 at 0.7633 0.6141 0.4909; neighbours 2 N at 1.47–1.71 Å
S ×2 at 0.6927 0.2208 0.8448; neighbours 2 N at 1.56–1.58 Å
S ×2 at 0.4693 0.8084 0.8444; neighbours 2 N at 1.47–1.74 Å
S ×2 at 0.7780 0.5729 0.6001; neighbours 2 N at 1.56 Å
S ×2 at 0.4970 0.9223 0.6333; neighbours 1 N at 1.65 Å, 1 S at 2.11 Å
N ×2 at 0.7600 0.2090 0.9049; neighbours 2 S at 1.58–1.65 Å
N ×2 at 0.3286 0.4711 0.7593; neighbours 1 S at 1.47 Å
N ×2 at 0.1037 0.1418 0.7024; neighbours 2 S at 1.59–1.73 Å
N ×2 at 0.2338 0.2755 0.5472; neighbours 1 S at 1.47 Å
N ×2 at 0.6009 0.1784 0.0143; neighbours 1 S at 1.46 Å
N ×2 at 0.7614 0.7530 0.8790; neighbours 1 S at 1.47 Å
N ×2 at 0.4238 0.0585 0.8271; neighbours 2 S at 1.56–1.74 Å
N ×2 at 0.6527 0.6971 0.6462; neighbours 2 S at 1.56–1.65 Å
N ×2 at 0.7288 0.7083 0.5510; neighbours 2 S at 1.57–1.71 Å
Volume 37.9 Å³ per formula unit, formation energy 0.970 eV/atom

---

ZnW2O6
Space group R32 (No. 155), 27 atoms in the conventional cell
Cell: a = 5.178 Å, c = 13.482 Å
Zn ×3 at 0.0000 0.0000 0.0000; neighbours 3 O at 1.95 Å
W ×6 at 0.3333 0.6667 0.9133; neighbours 6 O at 1.89–2.00 Å
O ×9 at 0.0819 0.7485 0.8333; neighbours 2 W at 1.89 Å
O ×9 at 0.6230 0.6230 0.0000; neighbours 1 Zn at 1.95 Å, 2 W at 2.00 Å
Volume 104.4 Å³ per formula unit, formation energy -1.991 eV/atom

* * *

Median bond lengths in relaxed crystals

| bond | neighbours | average length, median (Å) | average length, middle 80% (Å) | crystals | example |
| --- | --- | --- | --- | --- | --- |
| V(II)–Br | 6 | 2.62 | 2.62–2.63 | 5 | RbVBr3 |

* * *

MgV2N6S4Br4 polymorphs (±3 kcal/mol)

1) P-1, 339.6 Å³ per formula unit, energy above the lowest 8.6 kcal/mol; a = 6.098 Å, b = 7.517 Å, c = 7.935 Å, α = 87.0 °, β = 80.4 °, γ = 71.2 °
   Mg: 4 Br at 2.57–2.60 Å
   V: 3 N at 1.79–2.19 Å, 3 Br at 2.56–2.74 Å
   S: 2 N at 1.55–1.61 Å
   Br: 1 to 2 V at 2.56–2.74 Å, 1 Mg at 2.57–2.60 Å
   N: 1 to 2 S at 1.55–1.61 Å, 0 to 2 V at 1.79–2.19 Å
2) P-1, 323.4 Å³ per formula unit, energy above the lowest 0.2 kcal/mol; a = 6.133 Å, b = 6.256 Å, c = 8.794 Å, α = 76.7 °, β = 83.2 °, γ = 81.5 °
   Mg: 2 N at 2.36 Å, 4 Br at 2.51–2.73 Å
   V: 3 N at 1.72–2.22 Å, 3 Br at 2.56–2.66 Å
   S: 2 N at 1.55–1.63 Å
   Br: 1 Mg at 2.51–2.73 Å, 1 to 2 V at 2.56–2.66 Å
   N: 1 to 2 S at 1.55–1.63 Å, 0 to 2 V at 1.72–2.22 Å, 0 to 1 Mg at 2.36 Å
3) P1, 327.9 Å³ per formula unit, energy above the lowest 0.0 kcal/mol; a = 6.050 Å, b = 7.163 Å, c = 8.144 Å, α = 95.0 °, β = 98.7 °, γ = 108.2 °
   Mg: 1 N at 2.11 Å, 2 Br at 2.45–2.49 Å
   V: 3 N at 1.73–2.18 Å, 3 Br at 2.57–2.61 Å
   S: 2 N at 1.53–1.69 Å
   Br: 0 to 1 Mg at 2.45–2.49 Å, 1 to 2 V at 2.57–2.61 Å
   N: 1 to 2 S at 1.53–1.69 Å, 0 to 2 V at 1.73–2.18 Å, 0 to 1 Mg at 2.11 Å